Crystal structure (calculated, from a machine-learned potential, ±0.03 eV/atom)

### BaDy2Te4
Space group Pnma (No. 62), 28 atoms in the conventional cell
Cell: a = 13.602 Å, b = 4.435 Å, c = 16.101 Å
Ba ×4 at 0.2610 0.2500 0.8309; neighbours 8 Te at 3.51–3.69 Å, 7 Dy at 4.32–5.03 Å, 2 Ba at 4.43 Å
Dy ×4 at 0.0820 0.7500 0.5966; neighbours 6 Te at 3.03–3.09 Å, 4 Dy at 4.42 Å, 5 Ba at 4.78–5.03 Å
Dy ×4 at 0.9401 0.2500 0.8904; neighbours 6 Te at 3.03–3.09 Å, 2 Ba at 4.32–4.47 Å, 4 Dy at 4.43–4.47 Å
Te ×4 at 0.4732 0.7500 0.2159; neighbours 3 Dy at 3.03–3.05 Å, 2 Ba at 3.68 Å
Te ×4 at 0.3722 0.7500 0.9709; neighbours 3 Dy at 3.05 Å, 2 Ba at 3.51 Å
Te ×4 at 0.2952 0.7500 0.6623; neighbours 3 Dy at 3.09 Å, 2 Ba at 3.54 Å
Te ×4 at 0.4091 0.2500 0.4233; neighbours 3 Dy at 3.03–3.07 Å, 2 Ba at 3.53 Å
Volume 242.8 Å³ per formula unit, formation energy −1.829 eV/atom